Crystal structures (computed, ±0.03 eV per atom)

### TiP4O12
Space group Pbcn (No. 60), 68 atoms in the conventional cell
Cell: a = 12.987 Å, b = 7.825 Å, c = 8.959 Å
Ti ×4 at 0.5000 0.3301 0.7500
P ×8 at 0.6501 0.1667 0.5009
P ×8 at 0.6451 0.4601 0.0173
O ×8 at 0.5720 0.1812 0.6274
O ×8 at 0.5667 0.4780 0.1381
O ×8 at 0.6297 0.0602 0.3727
O ×8 at 0.6149 0.3486 0.8887
O ×8 at 0.6754 0.3599 0.4537
O ×8 at 0.7541 0.1151 0.5879
Volume 227.6 Å³ per formula unit, formation energy -42.91 eV per formula unit

### Ti5PO11
Space group P2_1/c (No. 14), 68 atoms in the conventional cell
Cell: a = 7.500 Å, b = 13.663 Å, c = 9.830 Å, β = 129.54 °
Ti ×4 at 0.7356 0.8274 0.0328
Ti ×4 at 0.0459 0.3341 0.0938
Ti ×4 at 0.7788 0.1769 0.2047
Ti ×4 at 0.9485 0.5074 0.2193
Ti ×4 at 0.5046 0.6536 0.1496
P ×4 at 0.7519 0.3801 0.3721
O ×4 at 0.4967 0.7542 0.0065
O ×4 at 0.7768 0.4068 0.0378
O ×4 at 0.8245 0.0926 0.0641
O ×4 at 0.9799 0.5925 0.0841
O ×4 at 0.0175 0.9106 0.0977
O ×4 at 0.6970 0.5671 0.1763
O ×4 at 0.2622 0.2407 0.1360
O ×4 at 0.2172 0.7577 0.1079
O ×4 at 0.7885 0.9185 0.2118
O ×4 at 0.0278 0.2557 0.2591
O ×4 at 0.5222 0.1079 0.1750
Volume 194.2 Å³ per formula unit, formation energy -51.24 eV per formula unit

### TiP2O7
Space group P-1 (No. 2), 20 atoms in the conventional cell
Cell: a = 6.318 Å, b = 6.392 Å, c = 6.878 Å, α = 86.34 °, β = 62.78 °, γ = 89.39 °
Ti ×2 at 0.1069 0.3424 0.7957
P ×2 at 0.3388 0.6311 0.3404
P ×2 at 0.0621 0.8557 0.7150
O ×2 at 0.8134 0.3498 0.7766
O ×2 at 0.1586 0.1402 0.3016
O ×2 at 0.8622 0.9421 0.2186
O ×2 at 0.2961 0.8185 0.4920
O ×2 at 0.5992 0.6363 0.1812
O ×2 at 0.0679 0.6683 0.8753
O ×2 at 0.2692 0.4380 0.5023
Volume 123.2 Å³ per formula unit, formation energy -26.54 eV per formula unit

### TiP2O8
Space group P1 (No. 1), 22 atoms in the conventional cell
Cell: a = 5.187 Å, b = 6.299 Å, c = 9.384 Å, α = 89.41 °, β = 89.93 °, γ = 89.98 °
Ti ×1 at 0.7350 0.1611 0.6523
Ti ×1 at 0.2649 0.6651 0.3460
P ×1 at 0.2297 0.1661 0.4263
P ×1 at 0.7698 0.6630 0.5724
P ×1 at 0.2571 0.2387 0.8714
P ×1 at 0.7434 0.7566 0.1300
O ×1 at 0.2618 0.3633 0.3334
O ×1 at 0.7382 0.8591 0.6637
O ×1 at 0.4356 0.1660 0.5439
O ×1 at 0.5636 0.6650 0.4549
O ×1 at 0.2990 0.4844 0.8635
O ×1 at 0.7019 0.0010 0.1481
O ×1 at 0.0402 0.1529 0.7844
O ×1 at 0.9617 0.6609 0.2126
O ×1 at 0.2560 0.9700 0.3358
O ×1 at 0.7426 0.4658 0.6646
O ×1 at 0.1595 0.1704 0.0224
O ×1 at 0.8395 0.7049 0.9765
O ×1 at 0.5245 0.1645 0.8347
O ×1 at 0.4767 0.6781 0.1646
O ×1 at 0.9631 0.1679 0.4978
O ×1 at 0.0360 0.6650 0.5006
Volume 153.3 Å³ per formula unit, formation energy -24.01 eV per formula unit

Crystal structures (±3 kJ/mol per atom)

### Ti2P3O12
Space group C2/c (No. 15), 68 atoms in the conventional cell
Cell: a = 14.507 Å, b = 8.742 Å, c = 8.769 Å, β = 125.07 °
Ti ×8 at 0.3882 0.2333 0.4208
P ×4 at 0.5000 0.4627 0.2500
P ×8 at 0.8527 0.6004 0.7344
O ×8 at 0.0563 0.8671 0.1838
O ×8 at 0.2463 0.6680 0.7722
O ×8 at 0.0389 0.3312 0.1015
O ×8 at 0.1601 0.3730 0.4483
O ×8 at 0.8538 0.4257 0.7589
O ×8 at 0.0806 0.9151 0.8915
Volume 227.5 Å³ per formula unit, formation energy -4307 kJ/mol

### Ti4P3O15
Space group Cc (No. 9), 264 atoms in the conventional cell
Cell: a = 7.409 Å, b = 38.581 Å, c = 11.645 Å, β = 108.48 °
Ti: neighbours 6 O at 1.68–2.38 Å
P: neighbours 4 O at 1.50–1.56 Å
O: neighbours 0 to 1 P at 1.50–1.56 Å, 1 to 3 Ti at 1.68–2.38 Å
Volume 263.1 Å³ per formula unit, formation energy -6218 kJ/mol